Relaxed crystal structures (computed, ±0.05 eV per atom)

Sr2SnN2
Space group I4/mmm (No. 139), 10 atoms in the conventional cell
Cell: a = 3.780 Å, c = 13.703 Å
Sr ×4 at 0.5000 0.5000 0.1602; neighbours 5 N at 2.58–2.68 Å
Sn ×2 at 0.0000 0.0000 0.0000; neighbours 2 N at 2.08 Å
N ×4 at 0.0000 0.0000 0.1517; neighbours 1 Sn at 2.08 Å, 5 Sr at 2.58–2.68 Å
Volume 97.9 Å³ per formula unit, formation energy -2.46 eV per formula unit
Same arrangement of atoms: K2HgO2, Ca2ZnN2, Ba2MgN2, Sr2MgN2

Tl2Ba2Mg2Cu3O10
Space group Cm (No. 8), 38 atoms in the conventional cell
Cell: a = 37.859 Å, b = 3.681 Å, c = 3.682 Å, β = 95.58 °
Ba ×2 at 0.6424 0.5000 0.1936; neighbours 9 O at 2.52–3.33 Å
Ba ×2 at 0.8614 0.0000 0.9123; neighbours 9 O at 2.52–3.33 Å
Mg ×2 at 0.9585 0.0000 0.0100; neighbours 4 O at 2.04–2.09 Å
Mg ×2 at 0.5453 0.5000 0.0974; neighbours 4 O at 2.04–2.09 Å
Tl ×2 at 0.7211 0.0000 0.7807; neighbours 6 O at 1.99–2.69 Å
Tl ×2 at 0.7827 0.5000 0.3419; neighbours 6 O at 1.99–2.69 Å
Cu ×2 at 0.9216 0.5000 0.4727; neighbours 4 O at 1.91 Å
Cu ×2 at 0.5822 0.0000 0.6343; neighbours 4 O at 1.91 Å
Cu ×2 at 0.0019 0.5000 0.5536; neighbours 4 O at 1.95 Å
O ×2 at 0.9070 0.0000 0.4578; neighbours 2 Cu at 1.92 Å, 2 Ba at 2.52 Å
O ×2 at 0.8356 0.5000 0.3855; neighbours 1 Tl at 1.99 Å, 4 Ba at 2.78 Å
O ×2 at 0.9350 0.5000 0.9860; neighbours 2 Cu at 1.91 Å, 2 Mg at 2.04 Å, 2 Ba at 3.33 Å
O ×2 at 0.7758 0.0000 0.8083; neighbours 5 Tl at 2.06–2.69 Å, 1 Ba at 3.23 Å
O ×2 at 0.5192 0.0000 0.0709; neighbours 2 Cu at 1.95 Å, 2 Mg at 2.09 Å
O ×2 at 0.5969 0.0000 0.1490; neighbours 2 Cu at 1.92 Å, 2 Ba at 2.52 Å
O ×2 at 0.6683 0.0000 0.7183; neighbours 1 Tl at 1.99 Å, 4 Ba at 2.78 Å
O ×2 at 0.5689 0.5000 0.6210; neighbours 2 Cu at 1.91 Å, 2 Mg at 2.04 Å, 2 Ba at 3.33 Å
O ×2 at 0.7281 0.5000 0.2606; neighbours 5 Tl at 2.06–2.69 Å, 1 Ba at 3.23 Å
O ×2 at 0.9847 0.0000 0.5361; neighbours 2 Cu at 1.95 Å, 2 Mg at 2.09 Å
Volume 255.3 Å³ per formula unit, formation energy -31.74 eV per formula unit

CrFe2Se4
Space group P-1 (No. 2), 7 atoms in the conventional cell
Cell: a = 3.743 Å, b = 6.137 Å, c = 7.122 Å, α = 99.52 °, β = 103.31 °, γ = 90.23 °
Cr ×1 at 0.5000 0.5000 0.0000; neighbours 6 Se at 2.56 Å
Fe ×2 at 0.0749 0.9122 0.1666; neighbours 4 Se at 2.37–2.42 Å
Se ×2 at 0.9312 0.6946 0.8404; neighbours 2 Fe at 2.42 Å, 2 Cr at 2.57 Å
Se ×2 at 0.3581 0.2209 0.6791; neighbours 2 Fe at 2.37 Å, 1 Cr at 2.56 Å
Volume 156.9 Å³ per formula unit, formation energy -2.77 eV per formula unit